# Relaxed crystal structures (computed, from a machine-learned potential, ±0.03 eV/atom)

Ba3ZrRu2O9
Space group P6_3/mmc (No. 194), 30 atoms in the conventional cell
Cell: a = 5.773 Å, c = 14.232 Å
Ba ×4 at 0.6667 0.3333 0.4078; neighbours 12 O at 2.86–2.98 Å
Ba ×2 at 0.0000 0.0000 0.7500; neighbours 12 O at 2.89–2.92 Å
Zr ×2 at 0.0000 0.0000 0.0000; neighbours 6 O at 2.07 Å
Ru ×4 at 0.6667 0.3333 0.8366; neighbours 6 O at 1.99 Å, 1 Ru at 2.47 Å
O ×12 at 0.8299 0.1701 0.9166; neighbours 1 Ru at 1.99 Å, 1 Zr at 2.07 Å, 4 Ba at 2.89–2.98 Å
O ×6 at 0.5099 0.0198 0.7500; neighbours 2 Ru at 1.99 Å, 4 Ba at 2.86–2.89 Å
Volume 205.4 Å³ per formula unit, formation energy -2.578 eV/atom
Same arrangement of atoms: Ba3ZnRu2O9, Ba3PrRu2O9, Ba3ErMn2O9, Ba3CaRu2O9

BaS4O
Space group P1 (No. 1), 24 atoms in the conventional cell
Cell: a = 6.397 Å, b = 8.407 Å, c = 10.446 Å, α = 90.58 °, β = 95.71 °, γ = 90.15 °
Ba ×1 at 0.7886 0.2408 0.4120; neighbours 2 O at 2.79–3.37 Å, 8 S at 3.10–3.67 Å
Ba ×1 at 0.8030 0.7513 0.6005; neighbours 2 O at 2.74–2.83 Å, 7 S at 3.16–3.97 Å
Ba ×1 at 0.1999 0.2924 0.9417; neighbours 2 O at 2.82–2.88 Å, 8 S at 3.16–4.11 Å
Ba ×1 at 0.2403 0.7781 0.1138; neighbours 2 O at 2.97–3.01 Å, 8 S at 3.14–3.48 Å
S ×1 at 0.6102 0.8928 0.3216; neighbours 1 S at 2.05 Å, 3 Ba at 3.19–3.28 Å
S ×1 at 0.4890 0.0326 0.6423; neighbours 1 S at 2.01 Å, 2 Ba at 3.16–3.67 Å
S ×1 at 0.3585 0.6313 0.8528; neighbours 1 S at 2.05 Å, 2 Ba at 3.14–3.20 Å
S ×1 at 0.5362 0.4371 0.1743; neighbours 1 S at 2.03 Å, 3 Ba at 3.29–3.47 Å
S ×1 at 0.9426 0.0945 0.1362; neighbours 1 S at 2.04 Å, 3 Ba at 3.21–3.36 Å
S ×1 at 0.0799 0.9294 0.8364; neighbours 1 S at 2.04 Å, 3 Ba at 3.24–3.30 Å
S ×1 at 0.9291 0.3863 0.6812; neighbours 1 S at 2.06 Å, 3 Ba at 3.10–3.27 Å
S ×1 at 0.0627 0.5715 0.3693; neighbours 1 S at 2.04 Å, 3 Ba at 3.34–3.48 Å
S ×1 at 0.3661 0.0478 0.3316; neighbours 2 S at 2.05–2.18 Å, 2 Ba at 3.18–3.24 Å
S ×1 at 0.2730 0.9443 0.5076; neighbours 1 O at 1.51 Å, 2 S at 2.01–2.18 Å
S ×1 at 0.6044 0.4744 0.8693; neighbours 2 S at 2.05–2.15 Å, 3 Ba at 3.16–4.11 Å
S ×1 at 0.7243 0.5527 0.0595; neighbours 1 O at 1.51 Å, 2 S at 2.03–2.15 Å
S ×1 at 0.7128 0.0783 0.9860; neighbours 1 O at 1.51 Å, 2 S at 2.04–2.16 Å
S ×1 at 0.8083 0.8550 0.9053; neighbours 2 S at 2.04–2.16 Å, 2 Ba at 3.29–3.41 Å
S ×1 at 0.2065 0.3397 0.6044; neighbours 2 S at 2.06–2.12 Å, 2 Ba at 3.28–3.55 Å
S ×1 at 0.2694 0.5674 0.5307; neighbours 1 O at 1.51 Å, 2 S at 2.04–2.12 Å
O ×1 at 0.4934 0.5474 0.5000; neighbours 1 S at 1.51 Å, 2 Ba at 2.74–3.37 Å
O ×1 at 0.4971 0.0505 0.0277; neighbours 1 S at 1.51 Å, 2 Ba at 2.88–3.01 Å
O ×1 at 0.0527 0.0034 0.5208; neighbours 1 S at 1.51 Å, 2 Ba at 2.79–2.83 Å
O ×1 at 0.9519 0.5009 0.0750; neighbours 1 S at 1.51 Å, 2 Ba at 2.82–2.97 Å
Volume 139.7 Å³ per formula unit, formation energy -1.084 eV/atom

BaS5O20
Space group P2_12_12_1 (No. 19), 104 atoms in the conventional cell
Cell: a = 4.721 Å, b = 12.024 Å, c = 28.681 Å
Ba ×4 at 0.5338 0.1273 0.0946; neighbours 12 O at 2.70–3.30 Å
S ×4 at 0.9414 0.9125 0.0253; neighbours 4 O at 1.44–1.49 Å
S ×4 at 0.3631 0.4094 0.1738; neighbours 4 O at 1.43–1.49 Å
S ×4 at 0.9410 0.0916 0.1940; neighbours 4 O at 1.44–1.49 Å
S ×4 at 0.5725 0.7873 0.1514; neighbours 4 O at 1.46–1.48 Å
S ×4 at 0.9640 0.3460 0.0455; neighbours 4 O at 1.44–1.50 Å
O ×4 at 0.4356 0.7306 0.1115; neighbours 1 S at 1.48 Å
O ×4 at 0.0567 0.9962 0.0556; neighbours 1 S at 1.44 Å, 2 Ba at 2.97–3.14 Å
O ×4 at 0.0551 0.1063 0.1471; neighbours 1 S at 1.46 Å, 2 Ba at 2.73–2.90 Å
O ×4 at 0.4832 0.3190 0.1485; neighbours 1 S at 1.43 Å, 1 Ba at 2.79 Å
O ×4 at 0.4456 0.7626 0.1969; neighbours 1 S at 1.47 Å
O ×4 at 0.0573 0.9175 0.9773; neighbours 1 S at 1.48 Å
O ×4 at 0.4653 0.5191 0.1583; neighbours 1 S at 1.47 Å
O ×4 at 0.5377 0.9016 0.1350; neighbours 1 S at 1.46 Å, 1 Ba at 2.95 Å
O ×4 at 0.5721 0.1319 0.0005; neighbours 1 S at 1.44 Å, 1 Ba at 2.70 Å
O ×4 at 0.0562 0.2394 0.0639; neighbours 1 S at 1.45 Å, 2 Ba at 2.77–2.95 Å
O ×4 at 0.6502 0.3566 0.0493; neighbours 1 S at 1.49 Å, 1 Ba at 3.10 Å
O ×4 at 0.6310 0.9074 0.0275; neighbours 1 S at 1.47 Å, 1 Ba at 3.30 Å
O ×4 at 0.0514 0.4026 0.1792; neighbours 1 S at 1.48 Å
O ×4 at 0.0528 0.9894 0.2168; neighbours 1 S at 1.49 Å
O ×4 at 0.4421 0.4147 0.2241; neighbours 1 S at 1.49 Å
O ×4 at 0.6354 0.0951 0.1925; neighbours 1 S at 1.44 Å, 1 Ba at 2.88 Å
O ×4 at 0.0230 0.4399 0.0787; neighbours 1 S at 1.50 Å
O ×4 at 0.0224 0.7965 0.0376; neighbours 1 S at 1.49 Å
O ×4 at 0.8637 0.7528 0.1604; neighbours 1 S at 1.46 Å
O ×4 at 0.0635 0.1713 0.2283; neighbours 1 S at 1.49 Å
Volume 407.1 Å³ per formula unit, formation energy -0.997 eV/atom

BaS4O8
Space group P2_1/c (No. 14), 52 atoms in the conventional cell
Cell: a = 5.864 Å, b = 8.994 Å, c = 17.743 Å, β = 102.83 °
Ba ×4 at 0.8206 0.6194 0.8777; neighbours 10 O at 2.68–3.24 Å
S ×4 at 0.8227 0.0653 0.8757; neighbours 1 O at 1.48 Å, 2 S at 2.10–2.18 Å
S ×4 at 0.5124 0.1433 0.9029; neighbours 2 S at 2.09 Å
S ×4 at 0.8040 0.2073 0.7751; neighbours 3 O at 1.44 Å, 1 S at 2.18 Å
S ×4 at 0.6613 0.2671 0.0012; neighbours 3 O at 1.44–1.46 Å, 1 S at 2.09 Å
O ×4 at 0.8077 0.3557 0.8061; neighbours 1 S at 1.44 Å, 1 Ba at 2.68 Å
O ×4 at 0.0146 0.1642 0.7511; neighbours 1 S at 1.45 Å, 1 Ba at 2.70 Å
O ×4 at 0.5898 0.1658 0.7214; neighbours 1 S at 1.45 Å, 1 Ba at 2.68 Å
O ×4 at 0.8095 0.3814 0.9784; neighbours 1 S at 1.46 Å, 2 Ba at 2.80–2.96 Å
O ×4 at 0.4476 0.3242 0.0188; neighbours 1 S at 1.45 Å, 1 Ba at 2.72 Å
O ×4 at 0.7976 0.1720 0.0598; neighbours 1 S at 1.44 Å, 1 Ba at 2.94 Å
O ×4 at 0.3101 0.4809 0.8771; neighbours 2 Ba at 3.13–3.24 Å
O ×4 at 0.7672 0.9152 0.8430; neighbours 1 S at 1.48 Å, 1 Ba at 2.73 Å
Volume 228.1 Å³ per formula unit, formation energy -1.274 eV/atom

BaSO4
Space group F-43m (No. 216), 24 atoms in the conventional cell
Cell: a = 7.232 Å
Ba ×4 at 0.2500 0.7500 0.7500; neighbours 12 O at 3.02 Å
S ×4 at 0.7500 0.7500 0.7500; neighbours 4 O at 1.47 Å
O ×16 at 0.8675 0.3675 0.1325; neighbours 1 S at 1.47 Å, 3 Ba at 3.02 Å
Volume 94.6 Å³ per formula unit, formation energy -2.413 eV/atom
Same arrangement of atoms: LiBH4

BaSO3
Space group P2_1/m (No. 11), 10 atoms in the conventional cell
Cell: a = 4.627 Å, b = 5.454 Å, c = 6.580 Å, β = 106.04 °
Ba ×2 at 0.8413 0.2500 0.2251; neighbours 9 O at 2.76–2.94 Å
S ×2 at 0.5775 0.2500 0.6740; neighbours 3 O at 1.53 Å
O ×2 at 0.7652 0.7500 0.3708; neighbours 1 S at 1.53 Å, 3 Ba at 2.78–2.94 Å
O ×4 at 0.6808 0.4709 0.8184; neighbours 1 S at 1.53 Å, 3 Ba at 2.76–2.84 Å
Volume 79.8 Å³ per formula unit, formation energy -2.478 eV/atom